# MAuF4 (I4/mcm), M = Na, K and Rb (calculated, ±0.03 eV/atom)

compound	a (Å)	c (Å)	M–F distance (Å)	energy of formation (eV/atom)
NaAuF4	5.577	10.404	2.41	−1.800
KAuF4	5.929	11.336	2.67	−1.846
RbAuF4	6.094	11.875	2.81	−1.838

* * *

# JAgZn2 (Fm-3m), J = Ce, Nd, Pm and Sm (±0.05 eV per atom)

| compound | a (Å) | volume per formula unit (Å³) | J–Zn distance (Å) | formation energy (eV per formula unit) |
| --- | --- | --- | --- | --- |
| CeAgZn2 | 6.815 | 79.1 | 2.95 | −1.09 |
| NdAgZn2 | 6.756 | 77.1 | 2.93 | −1.14 |
| PmAgZn2 | 6.726 | 76.1 | 2.91 | −1.16 |
| SmAgZn2 | 6.705 | 75.3 | 2.90 | −1.13 |

* * *

# GB2 (P6/mmm), G = Sm, Gd, Tb, Dy, Ho, Er, Tm, Yb and Lu (±5 kJ/mol per atom)

SmB2: a 3.288 Å; c 4.019 Å; G–B distance 2.76 Å; energy of formation -147 kJ/mol. GdB2: a 3.300 Å; c 3.929 Å; G–B distance 2.74 Å; energy of formation -160 kJ/mol. TbB2: a 3.281 Å; c 3.869 Å; G–B distance 2.71 Å; energy of formation -178 kJ/mol. DyB2: a 3.273 Å; c 3.840 Å; G–B distance 2.69 Å; energy of formation -190 kJ/mol. HoB2: a 3.266 Å; c 3.803 Å; G–B distance 2.68 Å; energy of formation -201 kJ/mol. ErB2: a 3.258 Å; c 3.769 Å; G–B distance 2.66 Å; energy of formation -209 kJ/mol. TmB2: a 3.249 Å; c 3.741 Å; G–B distance 2.65 Å; energy of formation -211 kJ/mol. YbB2: a 3.236 Å; c 3.743 Å; G–B distance 2.64 Å; energy of formation -150 kJ/mol. LuB2: a 3.233 Å; c 3.691 Å; G–B distance 2.62 Å; energy of formation -220 kJ/mol.